Relaxed crystal structures (computed, machine-learned potential, ±0.05 eV per atom)

FeH8SO8
Space group P2_1/c (No. 14), 72 atoms in the conventional cell
Cell: a = 5.914 Å, b = 13.458 Å, c = 9.827 Å, β = 126.61 °
Fe ×4 at 0.7897 0.3984 0.2189; neighbours 6 O at 2.09–2.14 Å
H ×4 at 0.3508 0.4133 0.4759; neighbours 1 O at 0.97 Å
H ×4 at 0.2891 0.4834 0.3296; neighbours 1 O at 0.97 Å
H ×4 at 0.3303 0.3150 0.1541; neighbours 1 O at 0.97 Å
H ×4 at 0.2165 0.4112 0.0428; neighbours 1 O at 0.97 Å
H ×4 at 0.7466 0.3176 0.4533; neighbours 1 O at 0.97 Å
H ×4 at 0.9744 0.4013 0.5560; neighbours 1 O at 0.97 Å
H ×4 at 0.1058 0.2364 0.2831; neighbours 1 O at 0.97 Å
H ×4 at 0.8123 0.3063 0.7246; neighbours 1 O at 0.98 Å
S ×4 at 0.5208 0.3893 0.8223; neighbours 4 O at 1.46–1.48 Å
O ×4 at 0.2629 0.4481 0.7575; neighbours 1 S at 1.48 Å, 1 Fe at 2.12 Å
O ×4 at 0.7522 0.4250 0.9931; neighbours 1 S at 1.48 Å, 1 Fe at 2.13 Å
O ×4 at 0.6053 0.4037 0.7089; neighbours 1 S at 1.48 Å
O ×4 at 0.4593 0.2842 0.8248; neighbours 1 S at 1.46 Å
O ×4 at 0.2222 0.4252 0.3547; neighbours 2 H at 0.97 Å, 1 Fe at 2.09 Å
O ×4 at 0.3557 0.3591 0.0860; neighbours 2 H at 0.97 Å, 1 Fe at 2.14 Å
O ×4 at 0.8218 0.3787 0.4427; neighbours 2 H at 0.97 Å, 1 Fe at 2.11 Å
O ×4 at 0.9056 0.2511 0.2174; neighbours 2 H at 0.97 Å, 1 Fe at 2.10 Å
Volume 156.9 Å³ per formula unit, formation energy -23.49 eV per formula unit

---

Pr3Pt2
Space group R-3 (No. 148), 45 atoms in the conventional cell
Cell: a = 8.892 Å, c = 16.961 Å
Pr ×3 at 0.3333 0.6667 0.6667; neighbours 6 Pt at 3.07 Å, 8 Pr at 3.41–3.56 Å
Pr ×6 at 0.0000 0.0000 0.2012; neighbours 6 Pt at 2.93–3.14 Å, 10 Pr at 3.41–4.14 Å
Pr ×18 at 0.2557 0.2442 0.4074; neighbours 5 Pt at 2.93–3.28 Å, 11 Pr at 3.56–4.17 Å
Pt ×18 at 0.4051 0.0188 0.4303; neighbours 8 Pr at 2.93–3.28 Å, 1 Pt at 3.02 Å
Volume 129.0 Å³ per formula unit, formation energy -4.66 eV per formula unit
Same arrangement of atoms: Nd3Pt2, La3Pt2, Ca3Pd2, Ca3Pt2

---

NaV2O5
Space group Cmc2_1 (No. 36), 32 atoms in the conventional cell
Cell: a = 3.626 Å, b = 11.004 Å, c = 11.229 Å
Na ×4 at 0.0000 0.0975 0.2472; neighbours 6 O at 2.27–2.59 Å
V ×4 at 0.0000 0.2038 0.5983; neighbours 5 O at 1.60–1.97 Å
V ×4 at 0.0000 0.2068 0.9005; neighbours 5 O at 1.60–1.96 Å
O ×4 at 0.0000 0.0631 0.8814; neighbours 1 V at 1.60 Å, 1 Na at 2.32 Å
O ×4 at 0.0000 0.0592 0.6160; neighbours 1 V at 1.60 Å, 1 Na at 2.27 Å
O ×4 at 0.0000 0.2715 0.7564; neighbours 2 V at 1.77–1.93 Å, 2 Na at 2.32 Å
O ×4 at 0.0000 0.2439 0.4276; neighbours 3 V at 1.92–1.97 Å, 1 Na at 2.59 Å
O ×4 at 0.0000 0.2374 0.0725; neighbours 3 V at 1.95 Å, 1 Na at 2.49 Å
Volume 112.0 Å³ per formula unit, formation energy -19.33 eV per formula unit

---

Sc2Fe3Si
Space group P6_3/mmc (No. 194), 12 atoms in the conventional cell
Cell: a = 4.998 Å, c = 7.976 Å
Sc ×4 at 0.3333 0.6667 0.9385; neighbours 9 Fe at 2.86–2.92 Å, 3 Si at 2.93 Å, 4 Sc at 3.01–3.05 Å
Fe ×6 at 0.1704 0.8296 0.2500; neighbours 4 Fe at 2.44–2.55 Å, 2 Si at 2.48 Å, 6 Sc at 2.86–2.92 Å
Si ×2 at 0.0000 0.0000 0.5000; neighbours 6 Fe at 2.48 Å, 6 Sc at 2.93 Å
Volume 86.3 Å³ per formula unit, formation energy -2.80 eV per formula unit
Same arrangement of atoms: Hf2PdAl3, Ta2Co3Ga, Sc2Co3Si, Nb2Co3Ga